## Lowest-energy products of mixtures of solids, 0 K (calculated, from a machine-learned potential)

P3N5 + 5 Sc -> 3 P + 5 ScN   −18.82 ± 1.1 eV
MgCl2 + ZnCl2: no products of lower energy found
CsF + TaF5: no products of lower energy found

---

2 DyF3 + 3 Ba = 2 Dy + 3 BaF2
Formation energies (kJ/mol): DyF3 -1699.4; Ba 0.0; Dy 0.0; BaF2 -1213.9.
ΔE = 2×(0.0) + 3×(-1213.9) − 2×(-1699.4) − 3×(0.0) ≈ -243 ± 20 kJ/mol

Cr2S3 + 6 Li = 2 Cr + 3 Li2S
Formation energies (kJ/mol): Cr2S3 -442.79; Li 0.00; Cr 0.00; Li2S -447.10.
ΔE = 2×(0.00) + 3×(-447.10) − 1×(-442.79) − 6×(0.00) ≈ -899 ± 40 kJ/mol

2 P2S3 + 3 Mo = 4 P + 3 MoS2
Formation energies (kJ/mol): P2S3 -102; Mo 0; P 0; MoS2 -278.
ΔE = 4×(0) + 3×(-278) − 2×(-102) − 3×(0) = -630 ± 40 kJ/mol